# Crystal structures (calculated, machine-learned potential, ±0.05 eV per atom)

### Nb3Ni
Space group Fm-3m (No. 225), 16 atoms in the conventional cell
Cell: a = 6.361 Å
Nb ×4 at 0.0000 0.0000 0.0000
Nb ×8 at 0.7500 0.2500 0.7500
Ni ×4 at 0.0000 0.0000 0.5000
Volume 64.3 Å³ per formula unit, formation energy 0.06 eV per formula unit
Same arrangement of atoms: Rb3Sb, V3Os, Rb3Zr, MgY3

### MgCuH4O2F2
Space group P1 (No. 1), 10 atoms in the conventional cell
Cell: a = 2.873 Å, b = 6.570 Å, c = 6.664 Å, α = 66.59 °, β = 79.52 °, γ = 87.68 °
Mg ×1 at 0.8557 0.5406 0.4507
Cu ×1 at 0.0818 0.0677 0.9560
H ×1 at 0.6639 0.2975 0.1646
H ×1 at 0.3335 0.8440 0.7129
H ×1 at 0.3725 0.7171 0.9646
H ×1 at 0.8478 0.0709 0.3129
O ×1 at 0.1862 0.8234 0.8640
O ×1 at 0.9345 0.2020 0.1731
F ×1 at 0.2817 0.3866 0.6572
F ×1 at 0.4426 0.5501 0.2441
Volume 113.4 Å³ per formula unit, formation energy -13.94 eV per formula unit

### Fe4O5
Space group Cmcm (No. 63), 36 atoms in the conventional cell
Cell: a = 2.885 Å, b = 9.718 Å, c = 12.496 Å
Fe ×4 at 0.0000 0.0000 0.5000
Fe ×8 at 0.0000 0.2604 0.3837
Fe ×4 at 0.5000 0.0029 0.2500
O ×4 at 0.0000 0.1590 0.2500
O ×8 at 0.0000 0.3570 0.9557
O ×8 at 0.0000 0.0947 0.8570
Volume 87.6 Å³ per formula unit, formation energy -14.00 eV per formula unit

### NaInSn2
Space group P2_12_12_1 (No. 19), 16 atoms in the conventional cell
Cell: a = 6.279 Å, b = 6.481 Å, c = 11.402 Å
Na ×4 at 0.3847 0.1232 0.5654
In ×4 at 0.1041 0.4124 0.8905
Sn ×4 at 0.2751 0.2260 0.2641
Sn ×4 at 0.4359 0.1147 0.8772
Volume 116.0 Å³ per formula unit, formation energy -0.73 eV per formula unit

### CH6N4O3
Space group P1 (No. 1), 14 atoms in the conventional cell
Cell: a = 4.765 Å, b = 5.696 Å, c = 7.198 Å, α = 106.87 °, β = 105.05 °, γ = 98.06 °
H ×1 at 0.9834 0.1634 0.2834
H ×1 at 0.8967 0.0631 0.6642
H ×1 at 0.4553 0.1278 0.7043
H ×1 at 0.5337 0.5261 0.5783
H ×1 at 0.4742 0.6320 0.5554
H ×1 at 0.7152 0.2555 0.9061
C ×1 at 0.8875 0.6564 0.3076
N ×1 at 0.8521 0.4417 0.2282
N ×1 at 0.2786 0.6185 0.9464
N ×1 at 0.3604 0.8172 0.9664
N ×1 at 0.9021 0.9068 0.3933
O ×1 at 0.6677 0.2045 0.7594
O ×1 at 0.0365 0.9744 0.6053
O ×1 at 0.0859 0.0353 0.3127
Volume 175.6 Å³ per formula unit, formation energy -3.34 eV per formula unit

### MgIn2Se4
Space group P2_1/c (No. 14), 28 atoms in the conventional cell
Cell: a = 3.886 Å, b = 12.723 Å, c = 13.240 Å, β = 98.91 °
Mg ×4 at 0.7311 0.6210 0.9356
In ×4 at 0.8003 0.6057 0.5807
In ×4 at 0.3455 0.6507 0.1992
Se ×4 at 0.8039 0.5221 0.1166
Se ×4 at 0.6587 0.5349 0.3796
Se ×4 at 0.8567 0.7147 0.7588
Se ×4 at 0.2500 0.7508 0.5166
Volume 161.7 Å³ per formula unit, formation energy -5.79 eV per formula unit

### Mg14AlSn
Space group P-6m2 (No. 187), 16 atoms in the conventional cell
Cell: a = 6.306 Å, c = 10.273 Å
Mg ×3 at 0.9981 0.4991 0.0000
Mg ×3 at 0.9990 0.4995 0.5000
Mg ×6 at 0.1662 0.8338 0.2461
Mg ×2 at 0.6667 0.3333 0.2498
Al ×1 at 0.0000 0.0000 0.0000
Sn ×1 at 0.0000 0.0000 0.5000
Volume 353.8 Å³ per formula unit, formation energy -0.33 eV per formula unit
Same arrangement of atoms: RbMg14Cr, Mg14AlSi, LiMg14Ce, Mg14NbV

### NaFeS2O2
Space group P2/c (No. 13), 12 atoms in the conventional cell
Cell: a = 6.559 Å, b = 4.499 Å, c = 6.790 Å, β = 114.72 °
Na ×2 at 0.5000 0.8334 0.2500
Fe ×2 at 0.0000 0.2483 0.2500
S ×4 at 0.1725 0.6604 0.5023
O ×4 at 0.7542 0.9580 0.0926
Volume 91.0 Å³ per formula unit, formation energy -5.79 eV per formula unit

# Crystal structures (±1.2 kcal/mol per atom)

### CaDyMnSnO6
Space group Pc (No. 7), 20 atoms in the conventional cell
Cell: a = 5.407 Å, b = 5.738 Å, c = 9.266 Å, β = 125.22 °
Ca ×2 at 0.2361 0.8080 0.7480; neighbours 8 O at 2.31–2.71 Å
Dy ×2 at 0.7710 0.3246 0.7522; neighbours 8 O at 2.26–2.72 Å
Mn ×2 at 0.5033 0.7536 0.4998; neighbours 6 O at 1.91–2.16 Å
Sn ×2 at 0.0012 0.2406 0.4997; neighbours 6 O at 2.00–2.12 Å
O ×2 at 0.3754 0.7877 0.2593; neighbours 1 Mn at 1.92 Å, 1 Sn at 2.07 Å, 1 Dy at 2.27 Å, 1 Ca at 2.42 Å
O ×2 at 0.1371 0.0668 0.9473; neighbours 1 Mn at 2.03 Å, 1 Sn at 2.07 Å, 1 Dy at 2.29 Å, 2 Ca at 2.62–2.65 Å
O ×2 at 0.7510 0.0691 0.5607; neighbours 1 Sn at 2.00 Å, 1 Mn at 2.13 Å, 1 Dy at 2.26 Å, 2 Ca at 2.62–2.71 Å
O ×2 at 0.8444 0.5496 0.5482; neighbours 1 Mn at 2.01 Å, 1 Sn at 2.12 Å, 1 Ca at 2.36 Å, 2 Dy at 2.50–2.64 Å
O ×2 at 0.2390 0.5573 0.9449; neighbours 1 Sn at 2.00 Å, 1 Mn at 2.16 Å, 1 Ca at 2.32 Å, 2 Dy at 2.48–2.72 Å
O ×2 at 0.6416 0.2891 0.2398; neighbours 1 Mn at 1.91 Å, 1 Sn at 2.06 Å, 1 Ca at 2.31 Å, 1 Dy at 2.31 Å
Volume 117.4 Å³ per formula unit, formation energy -644 kcal/mol

---

### YPt2Si2
Space group P4/nmm (No. 129), 10 atoms in the conventional cell, origin choice 2
Cell: a = 4.122 Å, c = 9.881 Å
Y ×2 at 0.7500 0.7500 0.2528; neighbours 8 Si at 3.13–3.20 Å, 9 Pt at 3.16–3.68 Å, 4 Y at 4.12 Å
Si ×2 at 0.7500 0.2500 0.5000; neighbours 4 Pt at 2.40 Å, 4 Y at 3.20 Å
Si ×2 at 0.7500 0.7500 0.8639; neighbours 5 Pt at 2.36–2.46 Å, 4 Y at 3.13 Å
Pt ×2 at 0.7500 0.2500 0.0000; neighbours 4 Si at 2.46 Å, 4 Pt at 2.91 Å, 4 Y at 3.24 Å
Pt ×2 at 0.7500 0.7500 0.6249; neighbours 5 Si at 2.36–2.40 Å, 5 Y at 3.16–3.68 Å
Volume 84.0 Å³ per formula unit, formation energy -126 kcal/mol

---

### K3Zn2F7
Space group I4/mmm (No. 139), 24 atoms in the conventional cell
Cell: a = 4.028 Å, c = 20.994 Å
K ×4 at 0.0000 0.0000 0.3153; neighbours 9 F at 2.59–2.85 Å
K ×2 at 0.0000 0.0000 0.5000; neighbours 12 F at 2.83 Å
Zn ×4 at 0.0000 0.0000 0.0966; neighbours 6 F at 2.00–2.03 Å
F ×2 at 0.5000 0.5000 0.5000; neighbours 2 Zn at 2.03 Å, 4 K at 2.85 Å
F ×8 at 0.0000 0.5000 0.4051; neighbours 2 Zn at 2.01 Å, 4 K at 2.76–2.83 Å
F ×4 at 0.0000 0.0000 0.1919; neighbours 1 Zn at 2.00 Å, 5 K at 2.59–2.85 Å
Volume 170.3 Å³ per formula unit, formation energy -802 kcal/mol

---

### Li3V2P3O12
Space group C2 (No. 5), 160 atoms in the conventional cell
Cell: a = 16.269 Å, b = 8.639 Å, c = 16.179 Å, β = 119.81 °
Li ×4 at 0.2862 0.1576 0.9023; neighbours 3 O at 1.85–1.92 Å
Li ×4 at 0.0917 0.0521 0.2706; neighbours 4 O at 1.91–2.20 Å
Li ×2 at 0.5000 0.7989 0.0000; neighbours 4 O at 1.91–2.37 Å
Li ×4 at 0.0004 0.7462 0.8412; neighbours 3 O at 1.86–2.00 Å
Li ×4 at 0.7894 0.8452 0.4065; neighbours 3 O at 1.91–1.94 Å
Li ×4 at 0.0878 0.4489 0.7614; neighbours 4 O at 1.92–2.06 Å
Li ×2 at 0.0000 0.1922 0.5000; neighbours 4 O at 1.91–2.45 Å
V ×4 at 0.2693 0.2492 0.7290; neighbours 6 O at 1.92–2.13 Å
V ×4 at 0.0994 0.4811 0.4180; neighbours 5 O at 1.86–2.05 Å
V ×4 at 0.7738 0.7498 0.2330; neighbours 6 O at 1.96–2.18 Å
V ×4 at 0.1026 0.0254 0.9191; neighbours 5 O at 1.91–2.03 Å
P ×4 at 0.3830 0.4886 0.8779; neighbours 4 O at 1.52–1.54 Å
P ×4 at 0.2803 0.2750 0.5727; neighbours 4 O at 1.53–1.55 Å
P ×4 at 0.0989 0.4447 0.2197; neighbours 4 O at 1.50–1.57 Å
P ×4 at 0.8830 0.5120 0.3784; neighbours 4 O at 1.52 Å
P ×4 at 0.7833 0.7214 0.0752; neighbours 4 O at 1.53–1.57 Å
P ×4 at 0.0983 0.0513 0.7202; neighbours 4 O at 1.50–1.59 Å
O ×4 at 0.2269 0.1430 0.9775; neighbours 1 P at 1.54 Å, 1 Li at 1.89 Å, 1 V at 2.03 Å
O ×4 at 0.8279 0.6086 0.1588; neighbours 1 P at 1.53 Å, 1 Li at 1.92 Å, 1 V at 2.18 Å
O ×4 at 0.9681 0.5512 0.3676; neighbours 1 P at 1.52 Å, 1 V at 1.97 Å, 1 Li at 2.02 Å
O ×4 at 0.1730 0.3993 0.7041; neighbours 1 P at 1.53 Å, 1 V at 1.92 Å, 1 Li at 2.06 Å
O ×4 at 0.1989 0.1211 0.7755; neighbours 1 P at 1.54 Å, 1 Li at 1.85 Å, 1 V at 1.99 Å
O ×4 at 0.0950 0.4273 0.5302; neighbours 1 P at 1.52 Å, 1 V at 1.91 Å, 1 Li at 2.45 Å
O ×4 at 0.3286 0.3389 0.8660; neighbours 1 P at 1.52 Å, 1 Li at 1.92 Å, 1 V at 2.08 Å
O ×4 at 0.2223 0.1655 0.6000; neighbours 1 P at 1.55 Å, 1 V at 1.97 Å
O ×4 at 0.0544 0.4214 0.2854; neighbours 1 P at 1.57 Å, 1 V at 1.96 Å, 1 Li at 2.06 Å
O ×4 at 0.1431 0.6841 0.4364; neighbours 1 P at 1.54 Å, 1 V at 1.86 Å
O ×4 at 0.0355 0.3723 0.1244; neighbours 1 P at 1.50 Å, 1 Li at 1.91 Å
O ×4 at 0.2237 0.3581 0.4769; neighbours 1 P at 1.53 Å, 1 Li at 1.91 Å, 1 V at 2.05 Å
O ×4 at 0.3925 0.1226 0.7891; neighbours 1 P at 1.56 Å, 1 Li at 1.86 Å, 1 V at 2.05 Å
O ×4 at 0.3268 0.3836 0.6593; neighbours 1 P at 1.54 Å, 1 Li at 1.91 Å, 1 V at 2.13 Å
O ×4 at 0.9706 0.9420 0.8705; neighbours 1 P at 1.54 Å, 2 Li at 1.88–2.20 Å, 1 V at 2.02 Å
O ×4 at 0.6693 0.6026 0.2035; neighbours 1 P at 1.52 Å, 1 V at 1.98 Å, 1 Li at 2.08 Å
O ×4 at 0.7009 0.8837 0.2746; neighbours 1 P at 1.53 Å, 1 Li at 1.92 Å, 1 V at 2.00 Å
O ×4 at 0.5943 0.5736 0.0302; neighbours 1 P at 1.53 Å, 1 V at 1.91 Å, 1 Li at 2.37 Å
O ×4 at 0.7254 0.8322 0.1003; neighbours 1 P at 1.53 Å, 1 V at 2.01 Å
O ×4 at 0.8270 0.6612 0.3653; neighbours 1 P at 1.53 Å, 1 Li at 1.94 Å, 1 V at 2.02 Å
O ×4 at 0.0532 0.0763 0.7864; neighbours 1 P at 1.59 Å, 1 V at 1.93 Å, 1 Li at 2.07 Å
O ×4 at 0.1348 0.8101 0.9288; neighbours 1 P at 1.57 Å, 1 V at 1.92 Å, 1 Li at 2.00 Å
O ×4 at 0.0349 0.1254 0.6257; neighbours 1 P at 1.50 Å, 1 Li at 1.91 Å
O ×4 at 0.8884 0.8763 0.2838; neighbours 1 P at 1.53 Å, 1 V at 1.96 Å
Volume 246.6 Å³ per formula unit, formation energy -1173 kcal/mol

---

### V2O3
Space group R-3c (No. 167), 30 atoms in the conventional cell
Cell: a = 4.990 Å, c = 13.881 Å
V ×12 at 0.3333 0.6667 0.8175; neighbours 6 O at 1.97–2.06 Å, 1 V at 2.75 Å
O ×18 at 0.3333 0.3599 0.9167; neighbours 4 V at 1.97–2.06 Å
Volume 49.9 Å³ per formula unit, formation energy -295 kcal/mol

---

### SrMgRu2O6
Space group Imm2 (No. 44), 20 atoms in the conventional cell
Cell: a = 5.530 Å, b = 7.533 Å, c = 5.337 Å
Sr ×2 at 0.0000 0.5000 0.0093; neighbours 12 O at 2.30–3.03 Å
Mg ×2 at 0.0000 0.0000 0.9546; neighbours 5 O at 2.11 Å
Ru ×4 at 0.0000 0.7501 0.4950; neighbours 6 O at 1.93–2.04 Å
O ×8 at 0.7265 0.3127 0.2718; neighbours 2 Ru at 1.98 Å, 1 Mg at 2.12 Å, 2 Sr at 2.50–2.95 Å
O ×2 at 0.0000 0.0000 0.3503; neighbours 2 Ru at 2.04 Å, 1 Mg at 2.11 Å, 2 Sr at 2.89 Å
O ×2 at 0.0000 0.5000 0.5776; neighbours 2 Ru at 1.93 Å, 2 Sr at 2.30–3.03 Å
Volume 111.2 Å³ per formula unit, formation energy -416 kcal/mol